Crystal structures (calculated, ±0.7 kcal/mol per atom)

Ba9Ca3La4Fe8O30
Space group P1 (No. 1), 54 atoms in the conventional cell
Cell: a = 6.936 Å, b = 11.619 Å, c = 11.632 Å, α = 60.07 °, β = 89.93 °, γ = 89.94 °
Ba ×1 at 0.3117 0.6506 0.1802
Ba ×1 at 0.3166 0.1702 0.1761
Ba ×1 at 0.3135 0.1761 0.6523
Ba ×1 at 0.8314 0.3362 0.8287
Ba ×1 at 0.8282 0.8355 0.8258
Ba ×1 at 0.8300 0.8325 0.3382
Ba ×1 at 0.0055 0.3307 0.3390
Ba ×1 at 0.5122 0.6720 0.6602
Ba ×1 at 0.4916 0.9998 0.9994
Ca ×1 at 0.9952 0.0000 0.0002
Ca ×1 at 0.6549 0.0422 0.4791
Ca ×1 at 0.1486 0.5212 0.5218
La ×1 at 0.6580 0.4780 0.4780
La ×1 at 0.6598 0.4772 0.0458
La ×1 at 0.1600 0.9547 0.5226
La ×1 at 0.1602 0.5230 0.9533
Fe ×1 at 0.4655 0.3288 0.3375
Fe ×1 at 0.9664 0.6658 0.6626
Fe ×1 at 0.8307 0.6489 0.1769
Fe ×1 at 0.8272 0.1749 0.1796
Fe ×1 at 0.8267 0.1762 0.6455
Fe ×1 at 0.3234 0.3514 0.8219
Fe ×1 at 0.3264 0.8272 0.8245
Fe ×1 at 0.3240 0.8233 0.3514
O ×1 at 0.6499 0.5057 0.2465
O ×1 at 0.6484 0.2469 0.2503
O ×1 at 0.6493 0.2466 0.5015
O ×1 at 0.1545 0.4989 0.7474
O ×1 at 0.1561 0.7508 0.7522
O ×1 at 0.1553 0.7462 0.4997
O ×1 at 0.4593 0.3887 0.9392
O ×1 at 0.4663 0.9393 0.6733
O ×1 at 0.4761 0.6791 0.3818
O ×1 at 0.4639 0.6737 0.9402
O ×1 at 0.4767 0.3800 0.6797
O ×1 at 0.4609 0.9376 0.3911
O ×1 at 0.9645 0.6033 0.0657
O ×1 at 0.9724 0.0663 0.3279
O ×1 at 0.9623 0.3314 0.6007
O ×1 at 0.9619 0.3312 0.0669
O ×1 at 0.9662 0.6027 0.3311
O ×1 at 0.9707 0.0668 0.6046
O ×1 at 0.2013 0.1880 0.9061
O ×1 at 0.2033 0.9080 0.9064
O ×1 at 0.2041 0.9070 0.1871
O ×1 at 0.7588 0.8237 0.0876
O ×1 at 0.7524 0.0901 0.0897
O ×1 at 0.7571 0.0887 0.8213
O ×1 at 0.3148 0.1690 0.4158
O ×1 at 0.3255 0.4172 0.4181
O ×1 at 0.3233 0.4164 0.1673
O ×1 at 0.8275 0.8339 0.5825
O ×1 at 0.8165 0.5838 0.5841
O ×1 at 0.8254 0.5828 0.8336
Volume 812.4 Å³ per formula unit, formation energy −3462 kcal/mol

BaCaFe4O8
Space group P-31m (No. 162), 14 atoms in the conventional cell
Cell: a = 5.405 Å, c = 7.659 Å
Ba ×1 at 0.0000 0.0000 0.0000
Ca ×1 at 0.0000 0.0000 0.5000
Fe ×4 at 0.3333 0.6667 0.7597
O ×6 at 0.3313 0.3313 0.6969
O ×2 at 0.3333 0.6667 0.0000
Volume 193.8 Å³ per formula unit, formation energy −706 kcal/mol
Same arrangement of atoms: BaMgMn4O8, BaZnFe4O8, BaMgTi4O8, BaCaV4O8

BaCaFe4O12
Space group P4/mmm (No. 123), 18 atoms in the conventional cell
Cell: a = 5.321 Å, c = 7.491 Å
Ba ×1 at 0.0000 0.0000 0.0000
Ca ×1 at 0.5000 0.5000 0.5000
Fe ×4 at 0.5000 0.0000 0.7476
O ×8 at 0.7441 0.7441 0.2612
O ×2 at 0.5000 0.0000 0.5000
O ×2 at 0.5000 0.0000 0.0000
Volume 212.1 Å³ per formula unit, formation energy −565 kcal/mol
Same arrangement of atoms: KSmFe4O12, KEuW4O12, BaSmTi4O12, BaCo4DyO12

Tl2Ba2Ca2Fe3O10
Space group Cm (No. 8), 38 atoms in the conventional cell
Cell: a = 37.098 Å, b = 3.954 Å, c = 3.864 Å, β = 93.00 °
Ba ×2 at 0.8584 0.0000 0.8077
Ba ×2 at 0.6400 0.5000 0.9529
Ca ×2 at 0.5434 0.5000 0.9024
Ca ×2 at 0.9546 0.0000 0.8573
Tl ×2 at 0.7900 0.5000 0.2448
Tl ×2 at 0.7265 0.0000 0.8371
Fe ×2 at 0.5911 0.0000 0.4266
Fe ×2 at 0.9062 0.5000 0.3344
Fe ×2 at 0.9979 0.5000 0.3792
O ×2 at 0.5823 0.5000 0.4222
O ×2 at 0.6417 0.0000 0.4503
O ×2 at 0.5802 0.0000 0.9211
O ×2 at 0.7557 0.5000 0.6676
O ×2 at 0.9972 0.5000 0.8788
O ×2 at 0.9150 0.5000 0.8384
O ×2 at 0.8537 0.5000 0.3174
O ×2 at 0.9145 0.0000 0.3353
O ×2 at 0.7936 0.0000 0.0575
O ×2 at 0.9982 0.0000 0.3792
Volume 283.0 Å³ per formula unit, formation energy −911 kcal/mol

Tl2Ba2Ca3Fe4O12
Space group P-1 (No. 2), 23 atoms in the conventional cell
Cell: a = 3.861 Å, b = 3.905 Å, c = 21.554 Å, α = 85.10 °, β = 84.88 °, γ = 90.00 °
Ba ×2 at 0.8377 0.8450 0.3262
Ca ×2 at 0.9226 0.9268 0.1560
Ca ×1 at 0.0000 0.0000 0.0000
Tl ×2 at 0.2737 0.2535 0.4536
Fe ×2 at 0.4630 0.4651 0.0745
Fe ×2 at 0.6178 0.6122 0.7630
O ×2 at 0.1081 0.6017 0.7824
O ×2 at 0.9638 0.4658 0.0729
O ×2 at 0.7789 0.5745 0.4433
O ×2 at 0.5366 0.0346 0.9263
O ×2 at 0.3909 0.8961 0.2196
O ×2 at 0.6614 0.6546 0.6755
Volume 322.5 Å³ per formula unit, formation energy −1122 kcal/mol

BaCaFeWO6
Space group F-43m (No. 216), 40 atoms in the conventional cell
Cell: a = 7.960 Å
Ba ×4 at 0.7500 0.7500 0.7500
Ca ×4 at 0.7500 0.7500 0.2500
Fe ×4 at 0.0000 0.5000 0.0000
W ×4 at 0.5000 0.0000 0.5000
O ×24 at 0.2406 0.5000 0.5000
Volume 126.1 Å³ per formula unit, formation energy −604 kcal/mol
Same arrangement of atoms: EuCrBiNbO6, BaSrGdVO6, KCaNbWO6, BaSrNbSbO6

Ba2CaY2Fe4O10
Space group Cm (No. 8), 38 atoms in the conventional cell
Cell: a = 18.887 Å, b = 3.815 Å, c = 7.798 Å, β = 90.39 °
Ba ×2 at 0.2744 0.5000 0.5081
Ba ×2 at 0.3284 0.5000 0.0250
Ca ×2 at 0.6678 0.5000 0.9528
Y ×2 at 0.5047 0.5000 0.0076
Y ×2 at 0.5351 0.5000 0.4795
Fe ×2 at 0.4113 0.0000 0.3187
Fe ×2 at 0.6098 0.0000 0.7329
Fe ×2 at 0.6131 0.0000 0.2391
Fe ×2 at 0.4141 0.0000 0.7171
O ×2 at 0.4773 0.0000 0.5178
O ×2 at 0.6260 0.0000 0.4831
O ×2 at 0.4316 0.0000 0.9692
O ×2 at 0.5831 0.0000 0.9974
O ×2 at 0.3879 0.5000 0.7124
O ×2 at 0.5949 0.5000 0.2232
O ×2 at 0.4426 0.5000 0.2635
O ×2 at 0.5721 0.5000 0.7542
O ×2 at 0.3074 0.0000 0.2703
O ×2 at 0.7151 0.0000 0.8282
Volume 280.9 Å³ per formula unit, formation energy −1086 kcal/mol

Ba2Ca2Zn5Fe3O14
Space group P1 (No. 1), 52 atoms in the conventional cell
Cell: a = 7.860 Å, b = 8.304 Å, c = 11.607 Å, α = 98.68 °, β = 90.10 °, γ = 90.02 °
Ba ×1 at 0.1814 0.4652 0.2457
Ba ×1 at 0.4130 0.0653 0.3327
Ba ×1 at 0.9143 0.9341 0.6677
Ba ×1 at 0.6837 0.5350 0.7521
Ca ×1 at 0.8192 0.5331 0.0611
Ca ×1 at 0.3781 0.1182 0.6896
Ca ×1 at 0.8787 0.8808 0.3091
Ca ×1 at 0.3258 0.4660 0.9381
Zn ×1 at 0.6622 0.5153 0.3056
Zn ×1 at 0.8745 0.1863 0.2101
Zn ×1 at 0.0840 0.2039 0.4744
Zn ×1 at 0.6887 0.1929 0.5500
Zn ×1 at 0.3592 0.1138 0.9990
Zn ×1 at 0.5872 0.7945 0.5253
Zn ×1 at 0.1894 0.8063 0.4503
Zn ×1 at 0.3802 0.8136 0.7907
Zn ×1 at 0.1620 0.4857 0.6954
Zn ×1 at 0.8553 0.8871 0.0011
Fe ×1 at 0.2093 0.8028 0.1256
Fe ×1 at 0.4176 0.4657 0.4807
Fe ×1 at 0.9208 0.5328 0.5184
Fe ×1 at 0.0643 0.2049 0.8919
Fe ×1 at 0.5622 0.7967 0.1083
Fe ×1 at 0.7114 0.1981 0.8744
O ×1 at 0.0196 0.7299 0.0436
O ×1 at 0.5266 0.2723 0.9611
O ×1 at 0.7522 0.9930 0.1538
O ×1 at 0.1662 0.8053 0.2815
O ×1 at 0.9672 0.7019 0.4491
O ×1 at 0.1813 0.4381 0.5079
O ×1 at 0.6853 0.5612 0.4910
O ×1 at 0.3718 0.6378 0.1003
O ×1 at 0.0628 0.1430 0.3089
O ×1 at 0.4672 0.3734 0.3292
O ×1 at 0.8853 0.3247 0.5443
O ×1 at 0.1702 0.2812 0.0328
O ×1 at 0.1774 0.2966 0.7749
O ×1 at 0.8531 0.4104 0.2193
O ×1 at 0.8829 0.0376 0.8911
O ×1 at 0.1890 0.0220 0.5383
O ×1 at 0.6897 0.9775 0.4614
O ×1 at 0.3806 0.9635 0.1095
O ×1 at 0.3553 0.5894 0.7798
O ×1 at 0.6748 0.7033 0.2250
O ×1 at 0.6657 0.7199 0.9663
O ×1 at 0.3859 0.6749 0.4580
O ×1 at 0.9691 0.6278 0.6710
O ×1 at 0.5683 0.8547 0.6910
O ×1 at 0.8744 0.3632 0.8988
O ×1 at 0.4657 0.2963 0.5493
O ×1 at 0.6637 0.1956 0.7192
O ×1 at 0.2578 0.0072 0.8461
Volume 374.4 Å³ per formula unit, formation energy −1221 kcal/mol